Crystal structures (computed, from a machine-learned potential, ±5 kJ/mol per atom)

HfAu2In
Space group Fm-3m (No. 225), 16 atoms in the conventional cell
Cell: a = 6.660 Å
Hf ×4; neighbours 8 Au at 2.88 Å, 6 In at 3.33 Å
In ×4; neighbours 8 Au at 2.88 Å, 6 Hf at 3.33 Å
Au ×8; neighbours 4 In at 2.88 Å, 4 Hf at 2.88 Å, 6 Au at 3.33 Å
Volume 73.8 Å³ per formula unit, formation energy -176 kJ/mol
Same arrangement of atoms: Ta2NbRe, Sc2RuGa, NbTc2Sn, MgRh2Ga

---

LiHfAu2
Space group Cm (No. 8), 8 atoms in the conventional cell
Cell: a = 8.836 Å, b = 3.372 Å, c = 6.203 Å, β = 128.39 °
Li ×2; neighbours 6 Au at 2.54–2.83 Å, 3 Hf at 3.05 Å
Hf ×2; neighbours 6 Au at 2.74–2.79 Å, 3 Li at 3.05 Å, 2 Hf at 3.37 Å
Au ×2; neighbours 3 Li at 2.70–2.83 Å, 3 Hf at 2.74–2.79 Å, 5 Au at 2.92–3.37 Å
Au ×2; neighbours 3 Li at 2.54–2.58 Å, 3 Hf at 2.77 Å, 5 Au at 2.92–3.37 Å
Volume 72.4 Å³ per formula unit, formation energy -90 kJ/mol

---

HfNi2Au
Space group I4/mmm (No. 139), 8 atoms in the conventional cell
Cell: a = 3.950 Å, c = 7.336 Å
Hf ×2; neighbours 8 Ni at 2.70 Å, 6 Au at 2.79–3.67 Å, 4 Hf at 3.95 Å
Ni ×4; neighbours 4 Au at 2.70 Å, 4 Hf at 2.70 Å, 4 Ni at 2.79 Å
Au ×2; neighbours 8 Ni at 2.70 Å, 6 Hf at 2.79–3.67 Å
Volume 57.2 Å³ per formula unit, formation energy -192 kJ/mol
Same arrangement of atoms: LaYPb2, ScCu2Ag, ZrRh2Ge

---

HfPdAu2
Space group I-4m2 (No. 119), 8 atoms in the conventional cell
Cell: a = 4.066 Å, c = 8.081 Å
Hf ×2; neighbours 8 Au at 2.87 Å, 4 Pd at 2.87 Å, 4 Hf at 4.07 Å
Pd ×2; neighbours 8 Au at 2.87 Å, 4 Hf at 2.87 Å
Au ×2; neighbours 4 Pd at 2.87 Å, 4 Au at 2.87 Å, 4 Hf at 2.88 Å
Au ×2; neighbours 4 Au at 2.87 Å, 4 Hf at 2.87 Å, 4 Pd at 2.88 Å
Volume 66.8 Å³ per formula unit, formation energy -237 kJ/mol

---

ScHfAu2
Space group Amm2 (No. 38), 8 atoms in the conventional cell
Cell: a = 4.401 Å, b = 3.382 Å, c = 10.433 Å
Hf ×2; neighbours 7 Au at 2.79–2.96 Å, 2 Hf at 3.38 Å, 6 Sc at 3.54–3.74 Å
Sc ×2; neighbours 7 Au at 2.79–2.95 Å, 2 Sc at 3.38 Å, 6 Hf at 3.54–3.74 Å
Au ×2; neighbours 3 Sc at 2.79–2.95 Å, 4 Hf at 2.84 Å, 4 Au at 2.86–3.38 Å
Au ×2; neighbours 3 Hf at 2.79–2.96 Å, 4 Sc at 2.84 Å, 4 Au at 2.86–3.38 Å
Volume 77.6 Å³ per formula unit, formation energy -254 kJ/mol

---

HfAu2Sn
Space group Pmm2 (No. 25), 4 atoms in the conventional cell
Cell: a = 3.036 Å, b = 4.558 Å, c = 5.618 Å
Hf ×1; neighbours 8 Au at 2.99–3.30 Å, 2 Hf at 3.04 Å, 4 Sn at 3.13 Å
Sn ×1; neighbours 4 Au at 2.68–2.91 Å, 2 Sn at 3.04 Å, 4 Hf at 3.13 Å
Au ×1; neighbours 2 Sn at 2.71–2.91 Å, 4 Au at 2.73–3.04 Å, 4 Hf at 2.99 Å
Au ×1; neighbours 2 Sn at 2.68 Å, 4 Au at 2.73–3.04 Å, 4 Hf at 3.09–3.30 Å
Volume 77.7 Å³ per formula unit, formation energy -113 kJ/mol

---

HfAu2Tl
Space group Cm (No. 8), 8 atoms in the conventional cell
Cell: a = 9.246 Å, b = 3.396 Å, c = 5.183 Å, β = 103.25 °
Hf ×2; neighbours 7 Au at 2.78–3.32 Å, 4 Tl at 3.02–3.71 Å, 2 Hf at 3.40 Å
Tl ×2; neighbours 7 Au at 2.85–3.12 Å, 4 Hf at 3.02–3.71 Å, 2 Tl at 3.40 Å
Au ×2; neighbours 3 Hf at 2.78–2.80 Å, 5 Au at 2.89–3.40 Å, 4 Tl at 3.08–3.12 Å
Au ×2; neighbours 3 Tl at 2.85–2.92 Å, 4 Hf at 2.89–3.32 Å, 5 Au at 2.89–3.40 Å
Volume 79.2 Å³ per formula unit, formation energy -57 kJ/mol

---

YHfAu2
Space group Amm2 (No. 38), 8 atoms in the conventional cell
Cell: a = 4.468 Å, b = 3.524 Å, c = 10.707 Å
Y ×2; neighbours 7 Au at 2.86–3.06 Å, 4 Y at 3.52–4.47 Å, 6 Hf at 3.66–3.78 Å
Hf ×2; neighbours 7 Au at 2.90–2.98 Å, 2 Hf at 3.52 Å, 6 Y at 3.66–3.78 Å
Au ×2; neighbours 2 Au at 2.90 Å, 4 Y at 2.92 Å, 3 Hf at 2.95–2.98 Å
Au ×2; neighbours 3 Y at 2.86–3.06 Å, 4 Hf at 2.90 Å, 2 Au at 2.90 Å
Volume 84.3 Å³ per formula unit, formation energy -252 kJ/mol